## Relaxed crystal structures (calculated, ±5 kJ/mol per atom)

### PrNdSb4
Space group C2/m (No. 12), 24 atoms in the conventional cell
Cell: a = 6.077 Å, b = 6.194 Å, c = 18.069 Å, β = 90.00 °
Pr ×4 at 0.1379 0.0000 0.8891
Nd ×4 at 0.3610 0.0000 0.3901
Sb ×8 at 0.6264 0.2498 0.2509
Sb ×4 at 0.3652 0.0000 0.0633
Sb ×4 at 0.1355 0.0000 0.5633
Volume 170.0 Å³ per formula unit, formation energy -581 kJ/mol

### Nd7Pt3
Space group P6_3mc (No. 186), 20 atoms in the conventional cell
Cell: a = 10.073 Å, c = 6.287 Å
Nd ×2 at 0.6667 0.3333 0.5489
Nd ×6 at 0.8739 0.7478 0.7568
Nd ×6 at 0.4619 0.9237 0.5497
Pt ×6 at 0.1894 0.3787 0.8129
Volume 276.2 Å³ per formula unit, formation energy -714 kJ/mol

### Nd3Pt4
Space group R-3 (No. 148), 42 atoms in the conventional cell
Cell: a = 13.490 Å, c = 5.700 Å
Nd ×18 at 0.1671 0.4567 0.4274
Pt ×3 at 0.3333 0.6667 0.6667
Pt ×3 at 0.3333 0.6667 0.1667
Pt ×18 at 0.0559 0.7794 0.7226
Volume 149.7 Å³ per formula unit, formation energy -738 kJ/mol

### NdPt
Space group Pnma (No. 62), 8 atoms in the conventional cell
Cell: a = 7.263 Å, b = 4.483 Å, c = 5.694 Å
Nd ×4 at 0.1823 0.7500 0.3593
Pt ×4 at 0.0435 0.7500 0.8463
Volume 46.3 Å³ per formula unit, formation energy -219 kJ/mol